# Crystal structures (computed, ±0.05 eV per atom)

### MgGd2
Space group Cmcm (No. 63), 12 atoms in the conventional cell
Cell: a = 3.707 Å, b = 17.118 Å, c = 5.509 Å
Gd ×4 at 0.5000 0.4101 0.2500
Gd ×4 at 0.5000 0.7277 0.2500
Mg ×4 at 0.0000 0.5686 0.2500
Volume 87.4 Å³ per formula unit, formation energy -0.19 eV per formula unit

### MgGd
Space group Pm-3m (No. 221), 2 atoms in the conventional cell
Cell: a = 3.800 Å
Gd ×1 at 0.5000 0.5000 0.5000
Mg ×1 at 0.0000 0.0000 0.0000
Volume 54.9 Å³ per formula unit, formation energy -0.22 eV per formula unit
Same arrangement of atoms: TbTl, HoTl, CeHg, CeAg

### Mg3Gd
Space group Fm-3m (No. 225), 16 atoms in the conventional cell
Cell: a = 7.301 Å
Gd ×4 at 0.0000 0.5000 0.0000
Mg ×8 at 0.2500 0.2500 0.7500
Mg ×4 at 0.5000 0.5000 0.0000
Volume 97.3 Å³ per formula unit, formation energy -0.38 eV per formula unit
Same arrangement of atoms: Li3Ce, MoSb3, TaSb3, Li3Nd

### Mg2Gd
Space group Fd-3m (No. 227), 24 atoms in the conventional cell, origin choice 2
Cell: a = 8.550 Å
Gd ×8 at 0.8750 0.3750 0.8750
Mg ×16 at 0.0000 0.0000 0.0000
Volume 78.1 Å³ per formula unit, formation energy -0.31 eV per formula unit
Same arrangement of atoms: NaPt2, Mg2Tm, PuRu2, Nb2Cr

### Na2MgGd2Ti3O10
Space group Pm (No. 6), 18 atoms in the conventional cell
Cell: a = 3.985 Å, b = 3.602 Å, c = 17.809 Å, β = 90.07 °
Na ×1 at 0.1961 0.5000 0.4436
Na ×1 at 0.6968 0.0000 0.5606
Gd ×1 at 0.1941 0.5000 0.2224
Gd ×1 at 0.6973 0.0000 0.7821
Mg ×1 at 0.6908 0.5000 0.9616
Ti ×1 at 0.1971 0.5000 0.6688
Ti ×1 at 0.6948 0.0000 0.3346
Ti ×1 at 0.1912 0.0000 0.0378
O ×1 at 0.6973 0.5000 0.6885
O ×1 at 0.1972 0.0000 0.7208
O ×1 at 0.1947 0.0000 0.3034
O ×1 at 0.6944 0.5000 0.2769
O ×1 at 0.1967 0.5000 0.5711
O ×1 at 0.6953 0.0000 0.4343
O ×1 at 0.6911 0.0000 0.0111
O ×1 at 0.1919 0.0000 0.1396
O ×1 at 0.6924 0.5000 0.8532
O ×1 at 0.1911 0.5000 0.9961
Volume 255.6 Å³ per formula unit, formation energy -54.76 eV per formula unit

### Mg3GdNi8
Space group R3m (No. 160), 36 atoms in the conventional cell
Cell: a = 4.872 Å, c = 24.025 Å
Gd ×3 at 0.0000 0.0000 0.9989
Mg ×3 at 0.6667 0.3333 0.8350
Mg ×3 at 0.0000 0.0000 0.8707
Mg ×3 at 0.6667 0.3333 0.7151
Ni ×9 at 0.5003 0.4997 0.9352
Ni ×9 at 0.1653 0.8347 0.7720
Ni ×3 at 0.3333 0.6667 0.8536
Ni ×3 at 0.0000 0.0000 0.6878
Volume 164.6 Å³ per formula unit, formation energy -3.03 eV per formula unit
Same arrangement of atoms: Mg3PrNi8, Mg3SmNi8

### MgGdNi4
Space group F-43m (No. 216), 24 atoms in the conventional cell
Cell: a = 7.006 Å
Gd ×4 at 0.7500 0.2500 0.2500
Mg ×4 at 0.5000 0.0000 0.5000
Ni ×16 at 0.6262 0.1262 0.8738
Volume 86.0 Å³ per formula unit, formation energy -2.11 eV per formula unit
Same arrangement of atoms: LuNi4In, DyYFe4, PrNdAl4, HoCu4Cd

### MgGd2PtO6
Space group P2_1/c (No. 14), 20 atoms in the conventional cell
Cell: a = 5.340 Å, b = 5.673 Å, c = 9.306 Å, β = 124.62 °
Gd ×4 at 0.7312 0.4298 0.2504
Mg ×2 at 0.0000 0.0000 0.5000
Pt ×2 at 0.5000 0.0000 0.0000
O ×4 at 0.8588 0.0393 0.2482
O ×4 at 0.3687 0.6991 0.0560
O ×4 at 0.2481 0.1948 0.0551
Volume 116.0 Å³ per formula unit, formation energy -27.98 eV per formula unit